Lowest-energy products of mixtures of solids, 0 K (computed, machine-learned potential)

3 Hg2Cl2 + 2 Ti ⟶ 6 Hg + 2 TiCl3   -655 ± 30 kJ/mol
ZrF4 + 4 Cs ⟶ Zr + 4 CsF   -302 ± 17 kJ/mol
TaBr5 + BaBr2: no products of lower energy found
3 Np2S5 + 10 Dy ⟶ Np + 10 DyS + 5 NpS   -3097 ± 300 kJ/mol
MgI2 + Al: no products of lower energy found
BaO + K2O: no products of lower energy found

CeCl3 + CdCl2: no products of lower energy found

NdBr3 + CrBr3: no products of lower energy found

OsSe2 + 2 Pb ⟶ Os + 2 PbSe
Formation energies (kJ/mol): OsSe2 -87; Pb 0; Os 0; PbSe -98.
ΔE = 1×(0) + 2×(-98) − 1×(-87) − 2×(0) = -109 ± 18 kJ/mol

CaCl2 + BeCl2: no products of lower energy found